# Relaxed crystal structures (calculated, ±0.7 kcal/mol per atom)

NiSn3P4O16
Space group Pm (No. 6), 24 atoms in the conventional cell
Cell: a = 4.942 Å, b = 5.962 Å, c = 9.961 Å, β = 90.48 °
Ni ×1 at 0.0893 0.0000 0.2700; neighbours 6 O at 1.98–2.27 Å
Sn ×1 at 0.4169 0.0000 0.7820; neighbours 6 O at 2.00–2.11 Å
Sn ×1 at 0.5870 0.5000 0.2186; neighbours 6 O at 1.99–2.14 Å
Sn ×1 at 0.9149 0.5000 0.7144; neighbours 6 O at 2.28–2.54 Å
P ×1 at 0.1573 0.5000 0.3969; neighbours 4 O at 1.48–1.57 Å
P ×1 at 0.3989 0.5000 0.9271; neighbours 4 O at 1.49–1.56 Å
P ×1 at 0.6210 0.0000 0.0889; neighbours 4 O at 1.49–1.57 Å
P ×1 at 0.8224 0.0000 0.5854; neighbours 4 O at 1.48–1.58 Å
O ×1 at 0.2173 0.5000 0.5429; neighbours 1 P at 1.48 Å, 1 Sn at 2.28 Å
O ×2 at 0.2975 0.7009 0.3230; neighbours 1 P at 1.57 Å, 1 Ni at 2.12 Å, 1 Sn at 2.14 Å
O ×1 at 0.0965 0.0000 0.6589; neighbours 1 P at 1.53 Å, 1 Sn at 2.00 Å
O ×1 at 0.3217 0.0000 0.1088; neighbours 1 P at 1.49 Å, 1 Ni at 1.98 Å
O ×2 at 0.2689 0.7057 0.8540; neighbours 1 P at 1.56 Å, 2 Sn at 2.03–2.54 Å
O ×1 at 0.3059 0.5000 0.0734; neighbours 1 P at 1.53 Å, 1 Sn at 2.00 Å
O ×1 at 0.6867 0.0000 0.9374; neighbours 1 P at 1.55 Å, 1 Sn at 2.03 Å
O ×2 at 0.7680 0.2025 0.1595; neighbours 1 P at 1.57 Å, 1 Sn at 2.07 Å, 1 Ni at 2.27 Å
O ×1 at 0.7002 0.5000 0.9228; neighbours 1 P at 1.49 Å, 1 Sn at 2.34 Å
O ×1 at 0.8502 0.5000 0.3702; neighbours 1 P at 1.54 Å, 1 Sn at 1.99 Å
O ×2 at 0.6450 0.1941 0.6460; neighbours 1 P at 1.58 Å, 2 Sn at 2.11–2.36 Å
O ×1 at 0.8549 0.0000 0.4375; neighbours 1 P at 1.48 Å, 1 Ni at 2.04 Å
Volume 293.5 Å³ per formula unit, formation energy -1174 kcal/mol

Ni3Sn2VP6O24
Space group R3 (No. 146), 108 atoms in the conventional cell
Cell: a = 8.561 Å, c = 20.044 Å
V ×3 at 0.0000 0.0000 0.8513; neighbours 6 O at 1.83–2.04 Å
Ni ×3 at 0.0000 0.0000 0.3532; neighbours 6 O at 1.96–2.17 Å
Ni ×3 at 0.0000 0.0000 0.1483; neighbours 6 O at 1.93–2.12 Å
Ni ×3 at 0.0000 0.0000 0.6463; neighbours 6 O at 1.94–2.08 Å
Sn ×3 at 0.0000 0.0000 0.0013; neighbours 6 O at 2.06–2.10 Å
Sn ×3 at 0.0000 0.0000 0.5024; neighbours 6 O at 2.05 Å
P ×9 at 0.3318 0.9630 0.4151; neighbours 4 O at 1.47–1.56 Å
P ×9 at 0.9640 0.6296 0.5832; neighbours 4 O at 1.48–1.61 Å
O ×9 at 0.2134 0.0169 0.6868; neighbours 1 P at 1.47 Å, 1 Ni at 1.94 Å
O ×9 at 0.4975 0.1564 0.4063; neighbours 1 P at 1.56 Å, 1 Sn at 2.06 Å, 1 Ni at 2.12 Å
O ×9 at 0.0143 0.1980 0.8109; neighbours 1 P at 1.55 Å, 1 V at 1.83 Å
O ×9 at 0.1681 0.9874 0.4318; neighbours 1 P at 1.55 Å, 1 Sn at 2.06 Å, 1 Ni at 2.17 Å
O ×9 at 0.8796 0.5331 0.5204; neighbours 1 P at 1.48 Å, 1 Ni at 1.93 Å
O ×9 at 0.1663 0.6642 0.5908; neighbours 1 P at 1.61 Å, 1 V at 2.04 Å, 1 Sn at 2.10 Å
O ×9 at 0.9985 0.8263 0.5731; neighbours 1 P at 1.57 Å, 1 Sn at 2.05 Å, 1 Ni at 2.08 Å
O ×9 at 0.9958 0.7886 0.3138; neighbours 1 P at 1.48 Å, 1 Ni at 1.96 Å
Volume 424.0 Å³ per formula unit, formation energy -1783 kcal/mol
Same arrangement of atoms: Ni3Fe2VP6O24, Co2Fe3VP6O24, Co2Fe3NbP6O24, Mn2Ti3NbP6O24

ZnNiSnP2O9
Space group Pnma (No. 62), 56 atoms in the conventional cell
Cell: a = 14.392 Å, b = 6.286 Å, c = 7.456 Å
Zn ×4 at 0.8200 0.7500 0.9632; neighbours 4 O at 2.02–2.06 Å
Ni ×4 at 0.0000 0.5000 0.0000; neighbours 6 O at 2.03–2.12 Å
Sn ×4 at 0.8810 0.7500 0.3618; neighbours 6 O at 1.97–2.21 Å
P ×4 at 0.9290 0.2500 0.3551; neighbours 4 O at 1.52 Å
P ×4 at 0.6908 0.7500 0.3721; neighbours 4 O at 1.54–1.55 Å
O ×8 at 0.3672 0.0447 0.6179; neighbours 1 P at 1.54 Å, 1 Zn at 2.06 Å, 1 Ni at 2.12 Å
O ×4 at 0.4752 0.2500 0.3282; neighbours 1 P at 1.52 Å, 2 Ni at 2.06 Å
O ×4 at 0.9362 0.7500 0.1207; neighbours 1 Sn at 1.97 Å, 2 Ni at 2.03 Å, 1 Zn at 2.04 Å
O ×4 at 0.7519 0.7500 0.2001; neighbours 1 P at 1.55 Å, 1 Zn at 2.02 Å, 1 Sn at 2.21 Å
O ×8 at 0.3630 0.4376 0.1222; neighbours 1 P at 1.52 Å, 1 Sn at 1.98 Å
O ×4 at 0.2651 0.7500 0.9770; neighbours 1 P at 1.55 Å, 1 Sn at 2.06 Å
O ×4 at 0.4986 0.7500 0.0032; neighbours 1 P at 1.52 Å, 1 Sn at 1.97 Å
Volume 168.6 Å³ per formula unit, formation energy -686 kcal/mol

SrNi2P2O8
Space group P-1 (No. 2), 26 atoms in the conventional cell
Cell: a = 5.431 Å, b = 7.218 Å, c = 8.816 Å, α = 100.46 °, β = 102.08 °, γ = 92.95 °
Sr ×2 at 0.6464 0.7635 0.4763; neighbours 7 O at 2.51–2.75 Å
Ni ×2 at 0.1918 0.6640 0.8131; neighbours 5 O at 1.96–2.15 Å
Ni ×2 at 0.7297 0.9104 0.9367; neighbours 6 O at 1.99–2.20 Å
P ×2 at 0.9804 0.1740 0.7604; neighbours 4 O at 1.50–1.67 Å
P ×2 at 0.6240 0.5554 0.7688; neighbours 3 O at 1.60–1.64 Å
O ×2 at 0.7562 0.0977 0.6260; neighbours 1 P at 1.51 Å, 2 Sr at 2.51 Å
O ×2 at 0.3894 0.5986 0.6375; neighbours 1 P at 1.62 Å, 1 Ni at 2.06 Å, 2 Sr at 2.58–2.61 Å
O ×2 at 0.1049 0.3619 0.7535; neighbours 1 P at 1.50 Å, 1 Ni at 2.15 Å, 1 Sr at 2.71 Å
O ×2 at 0.1930 0.0244 0.7203; neighbours 1 O at 1.47 Å, 1 P at 1.67 Å, 1 Sr at 2.75 Å
O ×2 at 0.8372 0.7164 0.7553; neighbours 1 P at 1.64 Å, 2 Ni at 1.96–2.13 Å, 1 Sr at 2.55 Å
O ×2 at 0.6720 0.0517 0.1450; neighbours 1 O at 1.47 Å, 3 Ni at 2.03–2.20 Å
O ×2 at 0.4511 0.3400 0.0739; neighbours 1 P at 1.60 Å, 2 Ni at 1.99 Å
O ×2 at 0.0640 0.8515 0.0780; neighbours 1 P at 1.54 Å, 2 Ni at 2.04–2.09 Å
Volume 165.4 Å³ per formula unit, formation energy -575 kcal/mol

SrNi2P2O8
Space group P-1 (No. 2), 26 atoms in the conventional cell
Cell: a = 5.446 Å, b = 6.626 Å, c = 9.112 Å, α = 110.58 °, β = 100.92 °, γ = 97.92 °
Sr ×2 at 0.2418 0.2028 0.4444; neighbours 9 O at 2.49–3.31 Å
Ni ×2 at 0.5074 0.5883 0.8448; neighbours 5 O at 2.00–2.23 Å
Ni ×2 at 0.1431 0.8567 0.0599; neighbours 6 O at 1.95–2.22 Å
P ×2 at 0.8924 0.4294 0.7423; neighbours 4 O at 1.52–1.55 Å
P ×2 at 0.3451 0.0262 0.8035; neighbours 4 O at 1.51–1.57 Å
O ×2 at 0.6600 0.4543 0.6281; neighbours 1 P at 1.55 Å, 1 Ni at 2.23 Å, 2 Sr at 2.51–2.60 Å
O ×2 at 0.2501 0.9986 0.6298; neighbours 1 P at 1.51 Å, 3 Sr at 2.51–3.31 Å
O ×2 at 0.1455 0.4880 0.7009; neighbours 1 P at 1.53 Å, 1 Ni at 2.02 Å, 1 Sr at 2.63 Å
O ×2 at 0.8489 0.1958 0.7377; neighbours 1 P at 1.52 Å, 1 Ni at 1.99 Å, 1 Sr at 2.49 Å
O ×2 at 0.5469 0.8819 0.8140; neighbours 1 P at 1.56 Å, 2 Ni at 2.05 Å, 1 Sr at 2.73 Å
O ×2 at 0.1180 0.4047 0.0905; neighbours 1 P at 1.55 Å, 2 Ni at 1.95–2.00 Å
O ×2 at 0.5024 0.7331 0.0815; neighbours 1 P at 1.57 Å, 2 Ni at 2.04–2.22 Å
O ×2 at 0.1205 0.9545 0.8685; neighbours 1 P at 1.54 Å, 2 Ni at 2.05–2.08 Å, 1 Sr at 2.89 Å
Volume 147.3 Å³ per formula unit, formation energy -739 kcal/mol

SrZnNiP2O8
Space group P-1 (No. 2), 26 atoms in the conventional cell
Cell: a = 5.399 Å, b = 6.799 Å, c = 9.213 Å, α = 110.63 °, β = 101.70 °, γ = 97.99 °
Sr ×2 at 0.2457 0.7983 0.0513; neighbours 9 O at 2.51–3.32 Å
Zn ×2 at 0.9861 0.3868 0.6449; neighbours 4 O at 1.93–2.03 Å
Ni ×2 at 0.6390 0.8532 0.5607; neighbours 6 O at 1.99–2.16 Å
P ×2 at 0.3997 0.4235 0.2360; neighbours 4 O at 1.52–1.56 Å
P ×2 at 0.8430 0.0227 0.3016; neighbours 4 O at 1.50–1.56 Å
O ×2 at 0.8071 0.5523 0.8927; neighbours 1 P at 1.53 Å, 2 Sr at 2.51–2.60 Å
O ×2 at 0.6706 0.4720 0.2103; neighbours 1 P at 1.54 Å, 1 Zn at 1.93 Å, 1 Sr at 2.63 Å
O ×2 at 0.6595 0.8020 0.7635; neighbours 1 P at 1.52 Å, 1 Ni at 2.00 Å, 1 Sr at 2.56 Å
O ×2 at 0.9507 0.1167 0.6934; neighbours 1 P at 1.56 Å, 1 Zn at 2.03 Å, 1 Ni at 2.08 Å, 1 Sr at 2.69 Å
O ×2 at 0.9977 0.7464 0.5801; neighbours 1 P at 1.56 Å, 1 Zn at 1.97 Å, 1 Ni at 2.16 Å
O ×2 at 0.2611 0.0009 0.8692; neighbours 1 P at 1.50 Å, 3 Sr at 2.52–3.32 Å
O ×2 at 0.3802 0.5901 0.3986; neighbours 1 P at 1.56 Å, 1 Zn at 1.98 Å, 1 Ni at 1.99 Å
O ×2 at 0.6214 0.9528 0.3692; neighbours 1 P at 1.55 Å, 2 Ni at 2.09 Å, 1 Sr at 2.94 Å
Volume 150.8 Å³ per formula unit, formation energy -768 kcal/mol

Sr2ZnNi2P4O16
Space group P1 (No. 1), 25 atoms in the conventional cell
Cell: a = 5.494 Å, b = 6.792 Å, c = 8.871 Å, α = 109.49 °, β = 101.66 °, γ = 100.24 °
Sr ×1 at 0.2497 0.7799 0.0611; neighbours 8 O at 2.52–2.83 Å
Sr ×1 at 0.7479 0.2184 0.9613; neighbours 8 O at 2.41–2.93 Å
Zn ×1 at 0.9912 0.4695 0.6099; neighbours 4 O at 1.89–2.03 Å
Ni ×1 at 0.6614 0.8407 0.5496; neighbours 5 O at 1.81–2.07 Å
Ni ×1 at 0.3476 0.1473 0.4491; neighbours 6 O at 1.85–2.36 Å
P ×1 at 0.4096 0.4323 0.2455; neighbours 4 O at 1.50–1.59 Å
P ×1 at 0.5857 0.5695 0.7579; neighbours 4 O at 1.51–1.58 Å
P ×1 at 0.8529 0.0145 0.3017; neighbours 4 O at 1.49–1.56 Å
P ×1 at 0.1511 0.9741 0.6994; neighbours 4 O at 1.50–1.57 Å
O ×1 at 0.7937 0.5656 0.8963; neighbours 1 P at 1.51 Å, 2 Sr at 2.52–2.59 Å
O ×1 at 0.6592 0.4769 0.2043; neighbours 1 P at 1.50 Å, 1 Sr at 2.48 Å
O ×1 at 0.6429 0.7922 0.7435; neighbours 1 P at 1.54 Å, 1 Ni at 1.87 Å, 1 Sr at 2.77 Å
O ×1 at 0.9339 0.0942 0.6870; neighbours 1 P at 1.57 Å, 1 Ni at 1.91 Å, 1 Sr at 2.76 Å
O ×1 at 0.3149 0.5172 0.7787; neighbours 1 P at 1.53 Å, 1 Zn at 1.98 Å, 1 Sr at 2.68 Å
O ×1 at 0.9969 0.7412 0.5778; neighbours 1 P at 1.55 Å, 1 Zn at 1.95 Å, 1 Ni at 2.07 Å
O ×1 at 0.0099 0.2471 0.4193; neighbours 1 P at 1.54 Å, 1 Zn at 1.89 Å, 1 Ni at 2.08 Å
O ×1 at 0.2668 0.9974 0.8746; neighbours 1 P at 1.50 Å, 2 Sr at 2.56–2.61 Å
O ×1 at 0.3643 0.2024 0.2605; neighbours 1 P at 1.59 Å, 1 Ni at 1.85 Å, 1 Sr at 2.70 Å
O ×1 at 0.7318 0.9814 0.1253; neighbours 1 P at 1.49 Å, 2 Sr at 2.51–2.61 Å
O ×1 at 0.1840 0.4302 0.1136; neighbours 1 P at 1.52 Å, 2 Sr at 2.41–2.55 Å
O ×1 at 0.4040 0.5996 0.4162; neighbours 1 P at 1.57 Å, 1 Ni at 1.81 Å
O ×1 at 0.6111 0.3960 0.5951; neighbours 1 P at 1.58 Å, 1 Ni at 1.88 Å, 1 Zn at 2.03 Å
O ×1 at 0.6317 0.9357 0.3713; neighbours 1 P at 1.56 Å, 2 Ni at 1.89–2.36 Å, 1 Sr at 2.83 Å
O ×1 at 0.0754 0.9005 0.3152; neighbours 1 P at 1.56 Å, 1 Ni at 1.88 Å, 1 Sr at 2.57 Å
O ×1 at 0.3721 0.0603 0.6329; neighbours 1 P at 1.56 Å, 1 Ni at 1.90 Å, 1 Sr at 2.93 Å
Volume 294.6 Å³ per formula unit, formation energy -1385 kcal/mol

NiTi5P6O24
Space group R3 (No. 146), 108 atoms in the conventional cell
Cell: a = 8.636 Å, c = 19.802 Å
Ti ×3 at 0.3333 0.6667 0.6629; neighbours 6 O at 2.06–2.08 Å, 1 Ti at 2.65 Å
Ti ×3 at 0.3333 0.6667 0.1639; neighbours 6 O at 2.07–2.11 Å, 1 Ti at 2.73 Å
Ti ×3 at 0.3333 0.6667 0.5293; neighbours 6 O at 1.97–2.04 Å, 1 Ti at 2.65 Å
Ti ×3 at 0.3333 0.6667 0.3126; neighbours 6 O at 1.84–2.04 Å
Ti ×3 at 0.3333 0.6667 0.0258; neighbours 6 O at 1.94–2.07 Å, 1 Ti at 2.73 Å
Ni ×3 at 0.3333 0.6667 0.8083; neighbours 6 O at 1.96–2.12 Å
P ×9 at 0.0075 0.2967 0.2485; neighbours 4 O at 1.48–1.58 Å
P ×9 at 0.3683 0.3269 0.0849; neighbours 4 O at 1.50–1.56 Å
O ×9 at 0.3168 0.4720 0.3572; neighbours 1 P at 1.54 Å, 1 Ti at 1.84 Å
O ×9 at 0.8421 0.3223 0.2619; neighbours 1 P at 1.57 Å, 2 Ti at 2.04–2.06 Å
O ×9 at 0.0024 0.2057 0.1846; neighbours 1 P at 1.48 Å, 1 Ni at 1.96 Å
O ×9 at 0.1687 0.4936 0.2408; neighbours 1 P at 1.58 Å, 2 Ti at 2.04–2.11 Å
O ×9 at 0.4592 0.3155 0.1475; neighbours 1 P at 1.50 Å, 1 Ti at 1.97 Å
O ×9 at 0.1859 0.1667 0.0673; neighbours 1 P at 1.53 Å, 1 Ti at 2.08 Å, 1 Ni at 2.12 Å
O ×9 at 0.3451 0.4932 0.0948; neighbours 1 P at 1.56 Å, 2 Ti at 2.07 Å
O ×9 at 0.1265 0.4813 0.9783; neighbours 1 P at 1.51 Å, 1 Ti at 1.94 Å
Volume 426.3 Å³ per formula unit, formation energy -2247 kcal/mol
Same arrangement of atoms: FeTi5P6O24, MnTi5P6O24